# Lowest-energy products of mixtures of solids, 0 K (computed)

3 NbCl5 + 5 Nd → 3 Nb + 5 NdCl3   -28.59 ± 0.5 eV
ThS2 + Gd2S3: no products of lower energy found
3 PCl5 + 5 Bi → 3 P + 5 BiCl3   -6.52 ± 0.5 eV
2 IrI3 + 4 PI3 → 9 I2 + 2 IrP2   -2.15 ± 0.5 eV


# Polymorphs of NbCl5 (±4 kJ/mol)

a) C2/m, 153.1 Å³ per formula unit, energy above the lowest 0.0 kJ/mol; a = 18.100 Å, b = 17.633 Å, c = 5.758 Å, β = 90.5 °
   Nb: 6 Cl at 2.25–2.55 Å
   Cl: 1 to 2 Nb at 2.25–2.55 Å

b) P2_1/c, 153.4 Å³ per formula unit, energy above the lowest 0.3 kJ/mol; a = 7.726 Å, b = 10.036 Å, c = 11.020 Å, β = 134.1 °
   Nb: 6 Cl at 2.25–2.56 Å
   Cl: 1 to 2 Nb at 2.25–2.56 Å


# Polymorphs of MgNb2S4Cl4 (±7 meV/atom)

A) P1, 210.2 Å³ per formula unit, energy above the lowest 0 meV/atom; a = 6.025 Å, b = 6.471 Å, c = 6.562 Å, α = 80.0 °, β = 68.1 °, γ = 62.3 °
   Mg: 4 S at 2.53–2.73 Å, 2 Cl at 2.55 Å
   Nb: 4 S at 2.42–2.62 Å, 4 Cl at 2.56–2.69 Å, 1 Nb at 2.76 Å
   S: 2 Nb at 2.42–2.62 Å, 1 Mg at 2.53–2.73 Å, 0 to 1 S at 2.24 Å
   Cl: 2 Nb at 2.56–2.69 Å, 0 to 1 Mg at 2.55 Å

B) Cm, 234.7 Å³ per formula unit, energy above the lowest 39 meV/atom; a = 6.245 Å, b = 11.405 Å, c = 7.281 Å, β = 115.2 °
   Mg: 3 S at 2.35–2.53 Å, 2 Cl at 2.64 Å
   Nb: 4 S at 2.46–2.53 Å, 4 Cl at 2.58–2.68 Å, 1 Nb at 2.84 Å
   S: 0 to 1 S at 2.07 Å, 2 Nb at 2.46–2.53 Å, 0 to 1 Mg at 2.35–2.53 Å
   Cl: 2 Nb at 2.58–2.68 Å, 0 to 1 Mg at 2.64 Å

C) C2, 217.8 Å³ per formula unit, energy above the lowest 31 meV/atom; a = 5.919 Å, b = 11.647 Å, c = 6.493 Å, β = 103.3 °
   Mg: 4 S at 2.46–3.02 Å, 2 Cl at 2.49 Å
   Nb: 4 S at 2.42–2.66 Å, 4 Cl at 2.57–2.64 Å, 1 Nb at 2.78 Å
   S: 2 Nb at 2.42–2.66 Å, 1 Mg at 2.46–3.02 Å, 0 to 1 S at 2.15 Å
   Cl: 0 to 1 Mg at 2.49 Å, 2 Nb at 2.57–2.64 Å


# Lowest-energy products of mixtures of solids, 0 K

NbCl5 + DyCl3: no products of lower energy found
Tl2S + BaS: no products of lower energy found
TcO2 + 4 Na -> Tc + 2 Na2O   -380 ± 13 kJ/mol
PdS + Na2S -> Na2PdS2   -14 ± 11 kJ/mol
4 Cr2Te3 + 4 U -> 5 Cr + Cr3Te4 + 4 UTe2   -790 ± 90 kJ/mol
ZnSe + Ce2Se3: no products of lower energy found
ReS2 + Bi: no products of lower energy found
Li2O + BeO: no products of lower energy found